Crystal structures of Cu2HgI4 (computed, ±1.1 kcal/mol)

a) I-42m, 222.4 Å³ per formula unit, energy above the lowest 0.0 kcal/mol; a = 6.050 Å, c = 12.156 Å
   Cu: 4 I at 2.61 Å
   Hg: 4 I at 2.79 Å
   I: 2 Cu at 2.61 Å, 1 Hg at 2.79 Å

b) P1, 237.7 Å³ per formula unit, energy above the lowest 5.8 kcal/mol; a = 4.217 Å, b = 7.331 Å, c = 8.289 Å, α = 82.7 °, β = 75.3 °, γ = 73.9 °
   Cu: 4 I at 2.55–2.70 Å
   Hg: 4 I at 2.72–2.86 Å
   I: 1 to 3 Cu at 2.55–2.70 Å, 0 to 2 Hg at 2.72–2.86 Å

c) P1, 222.2 Å³ per formula unit, energy above the lowest 6.0 kcal/mol; a = 6.071 Å, b = 6.084 Å, c = 12.030 Å, α = 90.5 °, β = 90.5 °, γ = 90.0 °
   Cu: 4 I at 2.59–2.73 Å
   Hg: 4 I at 2.77–2.83 Å
   I: 2 Cu at 2.59–2.73 Å, 1 Hg at 2.77–2.83 Å

d) I-42m, 221.9 Å³ per formula unit, energy above the lowest 0.0 kcal/mol; a = 6.042 Å, c = 12.158 Å
   Cu: 4 I at 2.61 Å
   Hg: 4 I at 2.79 Å
   I: 2 Cu at 2.61 Å, 1 Hg at 2.79 Å

e) P-42m, 223.9 Å³ per formula unit, energy above the lowest 0.6 kcal/mol; a = 6.057 Å, c = 6.103 Å
   Cu: 4 I at 2.62 Å
   Hg: 4 I at 2.79 Å
   I: 2 Cu at 2.62 Å, 1 Hg at 2.79 Å

* * *

Relaxed crystal structure (±3 kJ/mol per atom)

Hg2I3Br
Space group Cm (No. 8), 12 atoms in the conventional cell
Cell: a = 7.256 Å, b = 4.604 Å, c = 13.312 Å, β = 90.13 °
Hg ×2 at 0.3381 0.0000 0.6594
Hg ×2 at 0.6607 0.0000 0.1749
I ×2 at 0.6003 0.0000 0.5237
I ×2 at 0.4021 0.0000 0.0387
I ×2 at 0.0856 0.0000 0.8005
Br ×2 at 0.9134 0.0000 0.2980
Volume 222.4 Å³ per formula unit, formation energy -233 kJ/mol

* * *

Numbers of I neighbours of Hg, 75 sites with I alone

- 4: share 56%
- 6: share 36%
- 3: share 5%
- 2: share 3%

* * *

Crystal structures of HgI2 (±0.5 kcal/mol)

a) Cmc2_1, 116.0 Å³ per formula unit, relative energy 0.6 kcal/mol; a = 4.601 Å, b = 7.364 Å, c = 13.693 Å
   Hg (0.500, 0.842, 0.001): 6 I at 2.62–3.46 Å
   I (0.500, 0.903, 0.635): 3 Hg at 2.63–3.45 Å
   I (0.500, 0.411, 0.367): 3 Hg at 2.62–3.46 Å

b) P4_2/nmc, 116.4 Å³ per formula unit, relative energy 0.1 kcal/mol; a = 8.724 Å, c = 12.232 Å; origin choice 2
   Hg (0.499, 0.250, 0.125): 4 I at 2.79 Å
   I (0.250, 0.750, 0.017): 2 Hg at 2.79 Å
   I (0.750, 0.750, 0.519): 2 Hg at 2.80 Å
   I (0.484, 0.516, 0.250): 2 Hg at 2.79 Å

c) I4_1/amd, 116.3 Å³ per formula unit, relative energy 0.1 kcal/mol; a = 8.712 Å, c = 24.520 Å; origin choice 2
   Hg (0.247, 0.250, 0.438): 4 I at 2.78–2.81 Å
   I (0.500, 0.250, 0.509): 2 Hg at 2.81 Å
   I (0.000, 0.250, 0.510): 2 Hg at 2.78 Å
   I (0.265, 0.485, 0.625): 2 Hg at 2.79 Å

d) P4_2/nmc, 116.5 Å³ per formula unit, relative energy 0.0 kcal/mol; a = 4.339 Å, c = 12.381 Å; origin choice 2
   Hg (0.750, 0.250, 0.750): 4 I at 2.79 Å
   I (0.250, 0.250, 0.392): 2 Hg at 2.79 Å

* * *

Crystal structures of Hg3H4I2O12 (±3 kcal/mol)

A) P2_1/c, 294.4 Å³ per formula unit, energy above the lowest 44.0 kcal/mol; a = 9.205 Å, b = 13.827 Å, c = 9.253 Å, β = 91.0 °
   Hg: 3 to 5 O at 2.00–2.74 Å
   H: 1 O at 0.97–0.99 Å
   I: 4 to 5 O at 1.78–2.44 Å
   O: 0 to 1 I at 1.78–2.44 Å, 0 to 3 Hg at 2.00–2.74 Å, 0 to 1 H at 0.97–0.99 Å, 0 to 1 O at 1.21 Å
B) P2_1/c, 240.4 Å³ per formula unit, energy above the lowest 0.0 kcal/mol; a = 8.491 Å, b = 12.135 Å, c = 9.336 Å, β = 91.6 °
   Hg: 5 to 6 O at 2.09–2.77 Å
   H: 1 O at 0.99 Å
   I: 6 O at 1.83–1.94 Å
   O: 1 I at 1.83–1.94 Å, 0 to 3 Hg at 2.09–2.77 Å, 0 to 1 H at 0.99 Å

* * *

Mixtures of solids and their lowest-energy products at 0 K

HgI2 + Mn → Hg + MnI2
Formation energies (eV): HgI2 -1.09; Mn 0.00; Hg 0.00; MnI2 -2.70.
ΔE = 1×(0.00) + 1×(-2.70) − 1×(-1.09) − 1×(0.00) = -1.61 ± 0.08 eV

NbF5 + IrF3: no products of lower energy found

Rh2O3 + 2 La → 2 Rh + La2O3
Formation energies (eV): Rh2O3 -4.28; La 0.00; Rh 0.00; La2O3 -18.57.
ΔE = 2×(0.00) + 1×(-18.57) − 1×(-4.28) − 2×(0.00) = -14.29 ± 0.14 eV

Tb2O3 + Sm2O3: no products of lower energy found

WBr4 + TmBr3: no products of lower energy found

PbO + CeO2: no products of lower energy found

HgTe + NiTe: no products of lower energy found

LaBr3 + Fe: no products of lower energy found

GaI3 + Bi: no products of lower energy found

AsBr3 + 3 Cs → As + 3 CsBr
Formation energies (eV): AsBr3 -1.9334; Cs 0.0000; As 0.0000; CsBr -4.1464.
ΔE = 1×(0.0000) + 3×(-4.1464) − 1×(-1.9334) − 3×(0.0000) ≈ -10.51 ± 0.14 eV

* * *

HgI2 + PmI3: no products of lower energy found
Rb2Te + 3 CdTe -> Rb2Cd3Te4   -61 ± 30 kJ/mol
CuO + Ac2O3: no products of lower energy found
RhBr3 + YbBr3: no products of lower energy found
Rb2O + Ca -> 2 Rb + CaO   -311 ± 8 kJ/mol
AlN + Sr: no products of lower energy found
Yb2Se3 + Pu -> PuSe + 2 YbSe   -265 ± 20 kJ/mol
La2Te3 + Dy2Te3: no products of lower energy found

* * *

Median bond lengths in relaxed crystals

bond     neighbours  average length, median (Å)  average length, middle 80% (Å)  crystals  example
Hg(I)–I  6           3.09                        2.97–3.10                       8         K2HgGaI6

* * *

Crystal structures of AgHgSI (±7 meV/atom)

a) P2_12_12_1, 113.7 Å³ per formula unit, energy above the lowest 0 meV/atom
   Ag: 2 S at 2.57–2.63 Å, 2 I at 2.75–2.89 Å
   Hg: 2 S at 2.35 Å, 3 I at 3.39–3.66 Å
   S: 2 Hg at 2.35 Å, 2 Ag at 2.57–2.63 Å
   I: 2 Ag at 2.75–2.89 Å, 3 Hg at 3.39–3.66 Å

b) Pmma, 114.2 Å³ per formula unit, energy above the lowest 0 meV/atom
   Ag: 2 S at 2.54 Å, 2 I at 2.79–3.08 Å
   Hg: 2 S at 2.37 Å, 4 I at 3.21–3.69 Å
   Hg: 2 S at 2.37 Å, 4 I at 3.42 Å
   S: 2 Hg at 2.37 Å, 2 Ag at 2.54 Å
   I: 2 Ag at 3.08 Å, 6 Hg at 3.42–3.69 Å
   I: 2 Ag at 2.79 Å, 2 Hg at 3.21 Å

* * *

M2HgAsI6 in Fm-3m (No. 225): M = K, Rb and Cs (±0.7 kcal/mol per atom)

compound   a (Å)   volume per formula unit (Å³)  M–I distance (Å)  energy of formation (kcal/mol)
K2HgAsI6   11.641  394.4                         4.12              -164
Rb2HgAsI6  11.664  396.7                         4.12              -176
Cs2HgAsI6  11.708  401.2                         4.14              -194